Mixtures of solids and their lowest-energy products at 0 K (calculated, from a machine-learned potential)

CoBr2 + TlBr3: no products of lower energy found

3 XeF2 + 2 In = 3 Xe + 2 InF3
Formation energies (kJ/mol): XeF2 -151.6; In 0.0; Xe 0.0; InF3 -1060.7.
ΔE = 3×(0.0) + 2×(-1060.7) − 3×(-151.6) − 2×(0.0) ≈ -1667 ± 20 kJ/mol

Ag2S + Ni = 2 Ag + NiS
Formation energies (kJ/mol): Ag2S -30; Ni 0; Ag 0; NiS -92.
ΔE = 2×(0) + 1×(-92) − 1×(-30) − 1×(0) = -62 ± 13 kJ/mol

Dy2Se3 + Ir: no products of lower energy found

* * *

CoBr2 + MnBr2: no products of lower energy found

3 PBr5 + 5 Ir -> 4 IrBr3 + PBr3 + IrP2
Formation energies (kcal/mol): PBr5 -45.7; Ir 0.0; IrBr3 -34.2; PBr3 -37.8; IrP2 -52.5.
ΔE = 4×(-34.2) + 1×(-37.8) + 1×(-52.5) − 3×(-45.7) − 5×(0.0) ≈ -90 ± 10 kcal/mol

4 As2O5 + 40 Na -> 5 Na3As + 8 Na2O + 3 Na3AsO4
Formation energies (kcal/mol): As2O5 -218.1; Na 0.0; Na3As -47.8; Na2O -98.9; Na3AsO4 -366.7.
ΔE = 5×(-47.8) + 8×(-98.9) + 3×(-366.7) − 4×(-218.1) − 40×(0.0) ≈ -1258 ± 18 kcal/mol

IrI3 + Ce -> Ir + CeI3
Formation energies (kcal/mol): IrI3 -17; Ce 0; Ir 0; CeI3 -157.
ΔE = 1×(0) + 1×(-157) − 1×(-17) − 1×(0) = -140 ± 2 kcal/mol

* * *

CoBr2 + InBr3: no products of lower energy found
FeI2 + DyI3: no products of lower energy found
Li2Se + MgSe: no products of lower energy found

* * *

Relaxed crystal structures (±0.04 eV per atom)

CoSc7Br12
Space group R-3 (No. 148), 60 atoms in the conventional cell
Cell: a = 13.737 Å, c = 9.530 Å
Sc ×18 at 0.7110 0.2161 0.1919; neighbours 5 Br at 2.71–2.92 Å
Sc ×3 at 0.6667 0.3333 0.8333; neighbours 6 Br at 2.65 Å
Co ×3 at 0.6667 0.3333 0.3333
Br ×18 at 0.9202 0.6855 0.0087; neighbours 3 Sc at 2.71–2.92 Å
Br ×18 at 0.5404 0.1572 0.9938; neighbours 3 Sc at 2.65–2.82 Å
Volume 519.2 Å³ per formula unit, formation energy -33.52 eV per formula unit

CoTb6Br10
Space group P-1 (No. 2), 17 atoms in the conventional cell
Cell: a = 7.193 Å, b = 8.968 Å, c = 8.970 Å, α = 108.55 °, β = 97.19 °, γ = 106.19 °
Tb ×2 at 0.0249 0.7007 0.4057; neighbours 5 Br at 2.81–3.00 Å
Tb ×2 at 0.8788 0.9577 0.7480; neighbours 5 Br at 2.88–3.00 Å
Tb ×2 at 0.3685 0.1390 0.6805; neighbours 5 Br at 2.80–3.01 Å
Co ×1 at 0.0000 0.0000 0.5000
Br ×2 at 0.4490 0.8161 0.5894; neighbours 4 Tb at 2.96–3.00 Å
Br ×2 at 0.9103 0.6286 0.6803; neighbours 3 Tb at 2.90–2.99 Å
Br ×2 at 0.2667 0.0871 0.9651; neighbours 3 Tb at 2.88–3.00 Å
Br ×2 at 0.3695 0.4684 0.7783; neighbours 2 Tb at 2.80 Å
Br ×2 at 0.7982 0.2693 0.8614; neighbours 3 Tb at 2.90–3.01 Å
Volume 512.1 Å³ per formula unit, formation energy -29.75 eV per formula unit

CoTh6Br15
Space group Im-3m (No. 229), 44 atoms in the conventional cell
Cell: a = 11.472 Å
Th ×12 at 0.5000 0.5000 0.2594; neighbours 5 Br at 2.92–2.98 Å
Co ×2 at 0.5000 0.5000 0.5000
Br ×6 at 0.5000 0.0000 0.5000; neighbours 2 Th at 2.98 Å
Br ×24 at 0.5000 0.2458 0.2458; neighbours 2 Th at 2.92 Å
Volume 755.0 Å³ per formula unit, formation energy -38.41 eV per formula unit

CoY6Br10
Space group P-1 (No. 2), 17 atoms in the conventional cell
Cell: a = 7.193 Å, b = 8.834 Å, c = 9.013 Å, α = 108.51 °, β = 97.22 °, γ = 105.83 °
Y ×2 at 0.4731 0.7895 0.5892; neighbours 5 Br at 2.82–2.99 Å
Y ×2 at 0.3765 0.4552 0.7505; neighbours 5 Br at 2.86–2.97 Å
Y ×2 at 0.8677 0.6409 0.6816; neighbours 5 Br at 2.76–3.00 Å
Co ×1 at 0.5000 0.5000 0.5000
Br ×2 at 0.4111 0.1257 0.6780; neighbours 3 Y at 2.86–2.99 Å
Br ×2 at 0.0515 0.6839 0.4124; neighbours 4 Y at 2.96–2.98 Å
Br ×2 at 0.2951 0.7684 0.8573; neighbours 3 Y at 2.87–3.00 Å
Br ×2 at 0.2360 0.4124 0.0351; neighbours 3 Y at 2.88–2.97 Å
Br ×2 at 0.8627 0.9694 0.7780; neighbours 2 Y at 2.76–2.82 Å
Volume 508.1 Å³ per formula unit, formation energy -30.12 eV per formula unit

* * *

Mixtures of solids and their lowest-energy products at 0 K

3 CoBr2 + 2 Pr → 3 Co + 2 PrBr3   -11.27 ± 0.2 eV
NiF2 + BF3: no products of lower energy found
Bi2O3 + Er2O3: no products of lower energy found
Tl2Te3 + BaTe → BaTe2 + 2 TlTe   -0.10 ± 0.2 eV

* * *

Cr bromides (±3 kJ/mol per atom of the compound)

- CrBr2: Br per Cr 2.00, formation energy per Cr -290 kJ/mol, formation energy per Br -145 kJ/mol
- CrBr3: Br per Cr 3.00, formation energy per Cr -388 kJ/mol, formation energy per Br -129 kJ/mol

2 CrBr2 + Br2 -> 2 CrBr3: -196 ± 15 kJ/mol, or -98 per Br

* * *

Relaxed crystal structures (±0.05 eV/atom)

CrBr3
Space group R-3 (No. 148), 24 atoms in the conventional cell
Cell: a = 6.297 Å, c = 18.243 Å
Cr ×6 at 0.0000 0.0000 0.8336
Br ×18 at 0.6657 0.6844 0.9116
Volume 104.4 Å³ per formula unit, formation energy -1.005 eV/atom

CuCrH18N6Br5
Space group Fd-3c (No. 228), 992 atoms in the conventional cell, origin choice 2
Cell: a = 23.034 Å
H ×192 at 0.7142 0.9086 0.3079
H ×192 at 0.6815 0.9653 0.3345
H ×192 at 0.2482 0.9501 0.8547
N ×192 at 0.7207 0.9508 0.3198
Cr ×32 at 0.7500 0.0000 0.2500
Cu ×32 at 0.0000 0.7500 0.5000
Br ×64 at 0.9384 0.8116 0.4384
Br ×96 at 0.1724 0.9224 0.0000
Volume 381.9 Å³ per formula unit, formation energy -0.534 eV/atom

* * *

Mixtures of solids and their lowest-energy products at 0 K

CrBr3 + HBr: no products of lower energy found
Rh2O3 + MnO2: no products of lower energy found
SbI3 + Dy -> Sb + DyI3   -109 ± 2 kcal/mol

* * *

CrBr3 + NaBr: no products of lower energy found
2 BN + 3 Hf -> HfB2 + 2 HfN   -122 ± 14 kcal/mol

* * *

Median bond lengths in relaxed crystals

{"bond": "Cr–Br", "neighbours": "6", "average length, median (Å)": "2.51", "average length, middle 80% (Å)": "2.49–2.71", "crystals": "5", "example": "Cs3Cr2Br9"}
{"bond": "Mo–Br", "neighbours": "6", "average length, median (Å)": "2.58", "average length, middle 80% (Å)": "2.54–2.60", "crystals": "16", "example": "Cs2MoBr6"}
{"bond": "W–Br", "neighbours": "6", "average length, median (Å)": "2.53", "average length, middle 80% (Å)": "2.44–2.54", "crystals": "7", "example": "WN2Br6"}